## Crystal structures (computed, machine-learned potential, ±3 kJ/mol per atom)

### VO2
Space group P2_1 (No. 4), 24 atoms in the conventional cell
Cell: a = 5.098 Å, b = 5.825 Å, c = 9.187 Å, β = 101.24 °
V ×2 at 0.9805 0.5905 0.9745; neighbours 6 O at 1.71–2.25 Å, 2 V at 2.80–2.86 Å
V ×2 at 0.9969 0.4100 0.5249; neighbours 6 O at 1.71–2.26 Å, 2 V at 2.79–2.86 Å
V ×2 at 0.4654 0.3408 0.9812; neighbours 6 O at 1.72–2.18 Å, 2 V at 2.80–2.86 Å
V ×2 at 0.4774 0.6582 0.5174; neighbours 6 O at 1.72–2.16 Å, 2 V at 2.79–2.86 Å
O ×2 at 0.2972 0.6192 0.8956; neighbours 3 V at 1.90–1.97 Å
O ×2 at 0.3687 0.3810 0.6045; neighbours 3 V at 1.90–1.97 Å
O ×2 at 0.7033 0.6096 0.1089; neighbours 3 V at 1.72–2.18 Å
O ×2 at 0.6250 0.3906 0.3916; neighbours 3 V at 1.72–2.16 Å
O ×2 at 0.2010 0.3683 0.1020; neighbours 3 V at 1.91–1.95 Å
O ×2 at 0.1277 0.6320 0.3976; neighbours 3 V at 1.91–1.95 Å
O ×2 at 0.7946 0.3708 0.8850; neighbours 3 V at 1.71–2.25 Å
O ×2 at 0.8749 0.6289 0.6155; neighbours 3 V at 1.71–2.26 Å
Volume 33.5 Å³ per formula unit, formation energy -669 kJ/mol

### V8O
Space group P4_2/mnm (No. 136), 18 atoms in the conventional cell
Cell: a = 8.769 Å, c = 2.969 Å
V ×8 at 0.6288 0.8835 0.5000; neighbours 14 V at 2.51–3.18 Å
V ×4 at 0.1545 0.8455 0.5000; neighbours 1 O at 1.92 Å, 13 V at 2.51–3.04 Å
V ×4 at 0.3809 0.6191 0.5000; neighbours 2 O at 2.09 Å, 14 V at 2.66–3.18 Å
O ×2 at 0.0000 0.0000 0.5000; neighbours 6 V at 1.92–2.09 Å
Volume 114.2 Å³ per formula unit, formation energy -464 kJ/mol

### VO2
Space group C2/m (No. 12), 6 atoms in the conventional cell
Cell: a = 4.893 Å, b = 3.021 Å, c = 4.597 Å, β = 106.62 °
V ×2 at 0.0000 0.5000 0.5000; neighbours 6 O at 1.85–1.98 Å, 4 V at 2.88 Å
O ×4 at 0.7334 0.5000 0.7154; neighbours 3 V at 1.85–1.98 Å
Volume 32.6 Å³ per formula unit, formation energy -666 kJ/mol

### V4O7
Space group P-1 (No. 2), 22 atoms in the conventional cell
Cell: a = 6.130 Å, b = 6.449 Å, c = 6.779 Å, α = 90.68 °, β = 91.13 °, γ = 112.49 °
V ×2 at 0.1193 0.7148 0.3730; neighbours 6 O at 1.68–2.10 Å
V ×2 at 0.3656 0.2954 0.3871; neighbours 5 O at 1.86–2.07 Å
V ×2 at 0.1935 0.6964 0.8927; neighbours 5 O at 1.81–2.13 Å
V ×2 at 0.3324 0.2845 0.8408; neighbours 6 O at 1.67–2.18 Å
O ×2 at 0.4072 0.6174 0.3684; neighbours 4 V at 2.00–2.09 Å
O ×2 at 0.4747 0.6353 0.8762; neighbours 4 V at 1.92–2.18 Å
O ×2 at 0.8349 0.7575 0.4012; neighbours 3 V at 1.86–1.88 Å
O ×2 at 0.7056 0.9808 0.1162; neighbours 2 V at 1.67–1.93 Å
O ×2 at 0.9333 0.3658 0.3549; neighbours 3 V at 1.81–2.10 Å
O ×2 at 0.6943 0.0166 0.6508; neighbours 2 V at 1.68–1.92 Å
O ×2 at 0.0361 0.3405 0.9087; neighbours 4 V at 1.92–2.13 Å
Volume 123.8 Å³ per formula unit, formation energy -2532 kJ/mol